Crystal structures (calculated, ±0.05 eV per atom)

### LiV6O7F5
Space group P1 (No. 1), 19 atoms in the conventional cell
Cell: a = 4.764 Å, b = 5.533 Å, c = 7.560 Å, α = 85.11 °, β = 88.07 °, γ = 87.55 °
Li ×1 at 0.4917 0.2115 0.7928; neighbours 2 F at 1.79–2.30 Å, 3 O at 1.84–1.93 Å
V ×1 at 0.4917 0.1697 0.3315; neighbours 4 O at 1.95–2.01 Å, 2 F at 2.06 Å
V ×1 at 0.5340 0.5288 0.0210; neighbours 4 O at 1.84–2.02 Å, 2 F at 2.11–2.34 Å
V ×1 at 0.5294 0.8222 0.6473; neighbours 4 O at 1.86–2.05 Å, 2 F at 2.13 Å
V ×1 at 0.9612 0.0100 0.9960; neighbours 3 O at 1.84–1.94 Å, 3 F at 2.07–2.09 Å
V ×1 at 0.9953 0.6674 0.3189; neighbours 3 O at 1.91–1.93 Å, 3 F at 2.03–2.09 Å
V ×1 at 0.9877 0.3169 0.6631; neighbours 3 O at 1.92–2.01 Å, 3 F at 2.01–2.07 Å
O ×1 at 0.3183 0.1373 0.5775; neighbours 1 Li at 1.93 Å, 3 V at 1.95–2.01 Å
O ×1 at 0.3141 0.4768 0.2395; neighbours 3 V at 1.92–1.95 Å
O ×1 at 0.6822 0.1984 0.0965; neighbours 3 V at 1.84–1.98 Å
O ×1 at 0.6681 0.5137 0.7653; neighbours 1 Li at 1.90 Å, 3 V at 1.96–2.02 Å
O ×1 at 0.6945 0.8615 0.4202; neighbours 3 V at 1.86–2.00 Å
O ×1 at 0.8146 0.0259 0.7588; neighbours 1 Li at 1.84 Å, 3 V at 1.92–2.05 Å
O ×1 at 0.8264 0.7009 0.0928; neighbours 3 V at 1.84–1.93 Å
F ×1 at 0.1858 0.9777 0.2274; neighbours 3 V at 2.03–2.07 Å
F ×1 at 0.1776 0.6325 0.5672; neighbours 3 V at 2.07–2.15 Å
F ×1 at 0.1781 0.3194 0.9030; neighbours 1 Li at 1.79 Å, 3 V at 2.06–2.34 Å
F ×1 at 0.3249 0.8416 0.9014; neighbours 3 V at 2.07–2.13 Å, 1 Li at 2.30 Å
F ×1 at 0.8127 0.3580 0.4238; neighbours 3 V at 2.01–2.06 Å
Volume 198.3 Å³ per formula unit, formation energy -51.41 eV per formula unit

### Pb2TiSe2ClO7F
Space group P2_1 (No. 4), 28 atoms in the conventional cell
Cell: a = 8.248 Å, b = 5.352 Å, c = 10.670 Å, β = 111.23 °
Ti ×2 at 0.8475 0.4744 0.4562; neighbours 5 O at 1.76–2.15 Å, 1 F at 1.88 Å
Pb ×2 at 0.6676 0.9376 0.6913; neighbours 6 O at 2.49–2.89 Å, 1 Cl at 2.93 Å
Pb ×2 at 0.2073 0.9794 0.9953; neighbours 5 O at 2.49–2.75 Å, 1 F at 2.83 Å, 2 Cl at 2.86–3.10 Å
Se ×2 at 0.3739 0.4756 0.6936; neighbours 3 O at 1.68–1.72 Å
Se ×2 at 0.9892 0.4854 0.7782; neighbours 3 O at 1.68–1.72 Å
Cl ×2 at 0.6223 0.0045 0.9492; neighbours 3 Pb at 2.86–3.10 Å
O ×2 at 0.3325 0.6982 0.5690; neighbours 1 Se at 1.72 Å, 1 Ti at 2.04 Å, 1 Pb at 2.89 Å
O ×2 at 0.3797 0.2087 0.6086; neighbours 1 Se at 1.70 Å, 1 Ti at 2.15 Å, 1 Pb at 2.65 Å
O ×2 at 0.5877 0.5336 0.7686; neighbours 1 Se at 1.68 Å, 2 Pb at 2.49 Å
O ×2 at 0.9410 0.7147 0.8700; neighbours 1 Se at 1.70 Å, 3 Pb at 2.53–2.65 Å
O ×2 at 0.9156 0.2388 0.8399; neighbours 1 Se at 1.68 Å, 3 Pb at 2.64–2.75 Å
O ×2 at 0.8218 0.5483 0.6298; neighbours 1 Se at 1.72 Å, 1 Ti at 1.98 Å, 1 Pb at 2.64 Å
O ×2 at 0.0292 0.2817 0.5364; neighbours 2 Ti at 1.76–1.92 Å
F ×2 at 0.8248 0.4218 0.2759; neighbours 1 Ti at 1.88 Å, 1 Pb at 2.83 Å
Volume 219.5 Å³ per formula unit, formation energy -23.77 eV per formula unit

### Mg2Sn
Space group P-62m (No. 189), 6 atoms in the conventional cell
Cell: a = 5.703 Å, c = 4.926 Å
Mg ×3 at 0.6646 0.0000 0.5000; neighbours 4 Sn at 3.11 Å, 8 Mg at 3.12–3.31 Å
Mg ×1 at 0.0000 0.0000 0.0000; neighbours 6 Mg at 3.12 Å, 6 Sn at 3.29 Å
Sn ×2 at 0.3333 0.6667 0.0000; neighbours 9 Mg at 3.11–3.29 Å, 3 Sn at 3.29 Å
Volume 69.4 Å³ per formula unit, formation energy -0.21 eV per formula unit

### VCl3O4
Space group P1 (No. 1), 16 atoms in the conventional cell
Cell: a = 5.209 Å, b = 7.658 Å, c = 8.880 Å, α = 80.00 °, β = 78.23 °, γ = 77.98 °
V ×1 at 0.8101 0.1445 0.0592; neighbours 2 O at 1.57–1.81 Å, 3 Cl at 2.12–3.16 Å
V ×1 at 0.5592 0.4769 0.5003; neighbours 4 O at 1.57–2.35 Å, 3 Cl at 2.23–3.13 Å
Cl ×1 at 0.8761 0.0463 0.8419; neighbours 1 V at 2.13 Å
Cl ×1 at 0.0089 0.9582 0.2231; neighbours 1 V at 2.12 Å
Cl ×1 at 0.6310 0.6117 0.2533; neighbours 1 V at 2.25 Å
Cl ×1 at 0.3386 0.3521 0.7210; neighbours 1 V at 2.23 Å
Cl ×1 at 0.2809 0.3335 0.2549; neighbours 2 O at 1.52–1.63 Å, 1 V at 3.16 Å
Cl ×1 at 0.9069 0.6914 0.6219; neighbours 2 O at 1.53–1.63 Å, 1 V at 3.13 Å
O ×1 at 0.4433 0.7473 0.9149; neighbours 1 O at 1.21 Å
O ×1 at 0.2727 0.6554 0.9554; neighbours 1 O at 1.21 Å
O ×1 at 0.4592 0.1896 0.1419; neighbours 1 Cl at 1.63 Å, 1 V at 1.81 Å
O ×1 at 0.9284 0.3219 0.0351; neighbours 1 V at 1.57 Å
O ×1 at 0.8335 0.3447 0.5017; neighbours 1 V at 1.57 Å
O ×1 at 0.3835 0.2966 0.4084; neighbours 1 Cl at 1.52 Å, 1 V at 2.15 Å
O ×1 at 0.1411 0.6603 0.4875; neighbours 1 Cl at 1.53 Å, 1 V at 2.35 Å
O ×1 at 0.6266 0.6697 0.5795; neighbours 1 Cl at 1.63 Å, 1 V at 1.86 Å
Volume 168.0 Å³ per formula unit, formation energy -6.49 eV per formula unit

### Lu4Ni2C5
Space group Pmm2 (No. 25), 11 atoms in the conventional cell
Cell: a = 3.496 Å, b = 11.354 Å, c = 3.644 Å
Lu ×2 at 0.0000 0.2024 0.4982; neighbours 7 C at 2.30–2.55 Å, 2 Ni at 2.81 Å, 11 Lu at 3.41–4.60 Å
Lu ×1 at 0.0000 0.5000 0.7911; neighbours 4 C at 2.59 Å, 8 Ni at 2.82–2.86 Å, 8 Lu at 3.50–4.25 Å
Lu ×1 at 0.5000 0.0000 0.0005; neighbours 6 C at 2.51–2.59 Å, 12 Lu at 3.41–3.64 Å
Ni ×2 at 0.5000 0.3849 0.2998; neighbours 3 C at 1.92–2.09 Å, 1 Ni at 2.61 Å, 6 Lu at 2.81–2.86 Å
C ×2 at 0.5000 0.2279 0.0014; neighbours 1 C at 1.39 Å, 1 Ni at 2.09 Å, 5 Lu at 2.53–2.59 Å
C ×2 at 0.5000 0.3322 0.8001; neighbours 1 C at 1.39 Å, 2 Ni at 1.92 Å, 4 Lu at 2.54–2.59 Å
C ×1 at 0.0000 0.0000 0.5079; neighbours 6 Lu at 2.30–2.54 Å
Volume 144.7 Å³ per formula unit, formation energy -5.27 eV per formula unit

### HfCrAu2
Space group Fm-3m (No. 225), 16 atoms in the conventional cell
Cell: a = 6.547 Å
Hf ×4 at 0.5000 0.0000 0.0000; neighbours 8 Au at 2.84 Å, 6 Cr at 3.27 Å
Cr ×4 at 0.0000 0.0000 0.0000; neighbours 8 Au at 2.84 Å, 6 Hf at 3.27 Å
Au ×8 at 0.2500 0.2500 0.2500; neighbours 4 Hf at 2.84 Å, 4 Cr at 2.84 Å, 6 Au at 3.27 Å
Volume 70.2 Å³ per formula unit, formation energy -0.92 eV per formula unit


Crystal structure (±3 kJ/mol per atom)

Ba2Hg3Pd7O14
Space group C2/m (No. 12), 52 atoms in the conventional cell
Cell: a = 10.502 Å, b = 6.208 Å, c = 10.888 Å, β = 90.70 °
Ba ×4 at 0.9952 0.5000 0.2039
Hg ×4 at 0.6753 0.5000 0.6975
Hg ×2 at 0.0000 0.0000 0.0000
Pd ×2 at 0.0000 0.0000 0.5000
Pd ×4 at 0.6682 0.5000 0.2793
Pd ×4 at 0.7500 0.7500 0.5000
Pd ×4 at 0.7500 0.2500 0.0000
O ×8 at 0.0915 0.7826 0.3958
O ×4 at 0.8138 0.5000 0.4001
O ×8 at 0.2494 0.7323 0.8146
O ×4 at 0.1336 0.5000 0.0062
O ×4 at 0.4939 0.5000 0.8149
Volume 354.9 Å³ per formula unit, formation energy -2439 kJ/mol